Relaxed crystal structure (computed, machine-learned potential, ±3 kJ/mol per atom)

### Li2VPO5
Space group P2_1/c (No. 14), 72 atoms in the conventional cell
Cell: a = 13.124 Å, b = 4.962 Å, c = 12.417 Å, β = 118.19 °
Li ×4 at 0.6355 0.7801 0.8153; neighbours 5 O at 1.92–2.13 Å
Li ×4 at 0.9041 0.7659 0.5755; neighbours 4 O at 1.94–2.17 Å
Li ×4 at 0.8553 0.2180 0.6771; neighbours 5 O at 1.95–2.19 Å
Li ×4 at 0.3942 0.7498 0.8292; neighbours 4 O at 1.92–2.11 Å
V ×4 at 0.9419 0.7259 0.8148; neighbours 6 O at 1.87–2.12 Å
V ×4 at 0.5639 0.2590 0.8736; neighbours 6 O at 1.87–2.19 Å
P ×4 at 0.8379 0.2002 0.9124; neighbours 4 O at 1.53–1.54 Å
P ×4 at 0.3342 0.2467 0.9252; neighbours 4 O at 1.52–1.55 Å
O ×4 at 0.8870 0.9126 0.9262; neighbours 1 P at 1.54 Å, 1 Li at 1.97 Å, 1 V at 2.06 Å
O ×4 at 0.0129 0.0251 0.7866; neighbours 2 V at 1.87–1.91 Å, 3 Li at 1.94–2.19 Å
O ×4 at 0.8619 0.3709 0.8246; neighbours 1 P at 1.53 Å, 1 Li at 1.95 Å, 1 V at 2.08 Å
O ×4 at 0.6365 0.6114 0.9548; neighbours 1 P at 1.52 Å, 1 Li at 1.92 Å, 1 V at 2.02 Å
O ×4 at 0.7068 0.1621 0.8582; neighbours 1 P at 1.53 Å, 1 V at 2.03 Å, 2 Li at 2.07–2.11 Å
O ×4 at 0.8913 0.1554 0.5370; neighbours 1 P at 1.54 Å, 2 Li at 1.98–2.03 Å, 1 V at 2.12 Å
O ×4 at 0.7929 0.8152 0.6598; neighbours 1 P at 1.53 Å, 1 V at 2.04 Å, 2 Li at 2.13–2.17 Å
O ×4 at 0.3562 0.9405 0.9480; neighbours 1 P at 1.55 Å, 1 Li at 2.00 Å, 1 V at 2.19 Å
O ×4 at 0.4837 0.9639 0.7762; neighbours 2 V at 1.87–1.94 Å, 3 Li at 1.92–2.13 Å
O ×4 at 0.4078 0.3623 0.8695; neighbours 1 P at 1.54 Å, 2 Li at 1.97–2.13 Å, 1 V at 2.09 Å
Volume 89.1 Å³ per formula unit, formation energy -2250 kJ/mol